Crystal structure (calculated, ±5 kJ/mol per atom)

### SmAu2Hg
Space group Fm-3m (No. 225), 16 atoms in the conventional cell
Cell: a = 6.933 Å
Sm ×4 at 0.5000 0.5000 0.5000; neighbours 8 Au at 3.00 Å, 6 Hg at 3.47 Å, 12 Sm at 4.90 Å
Hg ×4 at 0.0000 0.0000 0.0000; neighbours 8 Au at 3.00 Å, 6 Sm at 3.47 Å
Au ×8 at 0.2500 0.7500 0.7500; neighbours 4 Sm at 3.00 Å, 4 Hg at 3.00 Å
Volume 83.3 Å³ per formula unit, formation energy −238 kJ/mol

* * *

Crystal structure (±1.2 kcal/mol per atom)

### NdAu2Hg
Space group Fm-3m (No. 225), 16 atoms in the conventional cell
Cell: a = 6.978 Å
Nd ×4 at 0.0000 0.5000 0.5000; neighbours 8 Au at 3.02 Å, 6 Hg at 3.49 Å, 12 Nd at 4.93 Å
Hg ×4 at 0.0000 0.5000 0.0000; neighbours 8 Au at 3.02 Å, 6 Nd at 3.49 Å
Au ×8 at 0.7500 0.2500 0.2500; neighbours 4 Hg at 3.02 Å, 4 Nd at 3.02 Å
Volume 84.9 Å³ per formula unit, formation energy −57 kcal/mol
Same arrangement of atoms: CeAu2In

* * *

Crystal structures (±0.05 eV/atom)

HgB4O7
Space group Pmn2_1 (No. 31), 24 atoms in the conventional cell
Cell: a = 10.611 Å, b = 4.356 Å, c = 4.165 Å
Hg ×2 at 0.5000 0.1781 0.3960
B ×4 at 0.1204 0.3269 0.4089
B ×4 at 0.7509 0.1743 0.9300
O ×4 at 0.8666 0.2725 0.0680
O ×4 at 0.1385 0.6485 0.4860
O ×4 at 0.2238 0.1375 0.5721
O ×2 at 0.0000 0.2226 0.5192
Volume 96.3 Å³ per formula unit, formation energy -2.319 eV/atom

Hf2RuRh
Space group Fm-3m (No. 225), 16 atoms in the conventional cell
Cell: a = 6.453 Å
Hf ×8 at 0.7500 0.7500 0.7500
Ru ×4 at 0.0000 0.0000 0.5000
Rh ×4 at 0.0000 0.0000 0.0000
Volume 67.2 Å³ per formula unit, formation energy -0.841 eV/atom

WCo
Space group Pm-3m (No. 221), 2 atoms in the conventional cell
Cell: a = 2.993 Å
Co ×1 at 0.0000 0.0000 0.0000
W ×1 at 0.5000 0.5000 0.5000
Volume 26.8 Å³ per formula unit, formation energy 0.298 eV/atom

Mn5SnO8
Space group C222_1 (No. 20), 56 atoms in the conventional cell
Cell: a = 8.504 Å, b = 8.522 Å, c = 8.995 Å
Mn ×4 at 0.7435 0.0000 0.5000
Mn ×8 at 0.3799 0.3731 0.8730
Mn ×8 at 0.3767 0.8696 0.3695
Sn ×4 at 0.5000 0.2369 0.2500
O ×8 at 0.3616 0.6268 0.8716
O ×8 at 0.3702 0.1051 0.3809
O ×8 at 0.1254 0.8530 0.8706
O ×8 at 0.6006 0.8727 0.3676
Volume 163.0 Å³ per formula unit, formation energy -1.990 eV/atom

* * *

Crystal structure (±3 kJ/mol per atom)

### Ba2HgS3
Space group Pnma (No. 62), 24 atoms in the conventional cell
Cell: a = 8.875 Å, b = 4.319 Å, c = 17.169 Å
Ba ×4 at 0.2581 0.7500 0.0395; neighbours 7 S at 3.10–3.36 Å
Ba ×4 at 0.4244 0.7500 0.7848; neighbours 7 S at 3.19–3.29 Å
Hg ×4 at 0.6256 0.2500 0.6334; neighbours 4 S at 2.53–2.57 Å
S ×4 at 0.8108 0.7500 0.2780; neighbours 1 Hg at 2.55 Å, 5 Ba at 3.17–3.19 Å
S ×4 at 0.9855 0.7500 0.9041; neighbours 2 Hg at 2.57 Å, 4 Ba at 3.21–3.36 Å
S ×4 at 0.6150 0.7500 0.0720; neighbours 1 Hg at 2.53 Å, 5 Ba at 3.10–3.29 Å
Volume 164.5 Å³ per formula unit, formation energy -1023 kJ/mol

* * *

Polymorphs of Ca2HgBi (±7 meV/atom)

a) Amm2, 118.4 Å³ per formula unit, relative energy 0 meV/atom
   Ca: 4 Hg at 3.22 Å, 3 Bi at 3.24–3.39 Å, 6 Ca at 3.87–4.16 Å
   Ca: 3 Hg at 3.08–3.52 Å, 4 Bi at 3.25 Å, 6 Ca at 3.87–4.16 Å
   Hg: 7 Ca at 3.08–3.52 Å, 2 Bi at 3.12 Å
   Bi: 2 Hg at 3.12 Å, 7 Ca at 3.24–3.39 Å

b) Fm-3m, 114.0 Å³ per formula unit, relative energy 54 meV/atom
   Ca: 4 Hg at 3.33 Å, 4 Bi at 3.33 Å, 6 Ca at 3.85 Å
   Hg: 8 Ca at 3.33 Å
   Bi: 8 Ca at 3.33 Å

* * *

Polymorphs of MgHg2Bi2O6

1) P1, 184.1 Å³ per formula unit, energy above the lowest 37 meV/atom; a = 5.928 Å, b = 6.140 Å, c = 6.156 Å, α = 87.8 °, β = 67.2 °, γ = 64.4 °
   Mg: 4 O at 1.95–1.99 Å
   Hg: 3 to 4 O at 2.05–2.71 Å
   Bi: 3 to 6 O at 2.04–2.68 Å
   O: 0 to 1 Mg at 1.95–1.99 Å, 1 to 2 Bi at 2.04–2.68 Å, 1 to 2 Hg at 2.05–2.71 Å

2) R3, 163.1 Å³ per formula unit, energy above the lowest 0 meV/atom; a = 5.719 Å, c = 17.276 Å
   Mg: 6 O at 2.13 Å
   Hg: 3 to 6 O at 2.21–2.42 Å
   Bi: 3 to 6 O at 2.10–2.51 Å
   O: 1 Mg at 2.13 Å, 1 to 2 Hg at 2.21–2.42 Å, 1 to 2 Bi at 2.10–2.51 Å

* * *

Polymorphs of HgBi3 (±3 kJ/mol)

1) Pm-3m, 116.4 Å³ per formula unit, relative energy 7.5 kJ/mol; a = 4.883 Å
   Hg (0.000, 0.000, 0.000): 12 Bi at 3.45 Å
   Bi (0.000, 0.500, 0.500): 8 Bi at 3.45 Å, 4 Hg at 3.45 Å

2) I4/mmm, 116.0 Å³ per formula unit, relative energy 0.0 kJ/mol; a = 5.306 Å, c = 8.244 Å
   Hg (0.500, 0.500, 0.500): 8 Bi at 3.36 Å
   Bi (0.000, 0.500, 0.250): 4 Bi at 3.36 Å, 4 Hg at 3.36 Å
   Bi (0.500, 0.500, 0.000): 8 Bi at 3.36 Å

* * *

Crystal structures (±0.05 eV/atom)

### Li2HgBi
Space group Fm-3m (No. 225), 16 atoms in the conventional cell
Cell: a = 6.822 Å
Li ×8 at 0.7500 0.2500 0.7500
Hg ×4 at 0.0000 0.5000 0.5000
Bi ×4 at 0.5000 0.0000 0.0000
Volume 79.4 Å³ per formula unit, formation energy −0.436 eV/atom
Same arrangement of atoms: HoTmAl2, MgBe2Pt, OsBiSb2, MgNdCd2

### Mg2HgBi
Space group Pm (No. 6), 4 atoms in the conventional cell
Cell: a = 4.196 Å, b = 4.349 Å, c = 5.528 Å, β = 106.87 °
Mg ×1 at 0.8256 0.5000 0.6341
Mg ×1 at 0.6758 0.0000 0.1368
Hg ×1 at 0.1874 0.5000 0.1441
Bi ×1 at 0.3113 0.0000 0.5850
Volume 96.5 Å³ per formula unit, formation energy −0.206 eV/atom

### MgHg2Bi2O6
Space group R3 (No. 146), 33 atoms in the conventional cell
Cell: a = 5.719 Å, c = 17.276 Å
Mg ×3 at 0.3333 0.6667 0.0185
Hg ×3 at 0.0000 0.0000 0.1789
Hg ×3 at 0.6667 0.3333 0.0737
Bi ×3 at 0.6667 0.3333 0.3278
Bi ×3 at 0.3333 0.6667 0.2108
O ×9 at 0.0433 0.7279 0.0791
O ×9 at 0.0721 0.3232 0.2760
Volume 163.1 Å³ per formula unit, formation energy −1.161 eV/atom

### MgHg2Bi4O12
Space group P2 (No. 3), 19 atoms in the conventional cell
Cell: a = 5.175 Å, b = 10.218 Å, c = 5.240 Å, β = 90.52 °
Mg ×1 at 0.0000 0.2337 0.5000
Hg ×1 at 0.5000 0.0046 0.5000
Hg ×1 at 0.0000 0.4984 0.0000
Bi ×1 at 0.5000 0.6866 0.5000
Bi ×1 at 0.5000 0.3640 0.5000
Bi ×1 at 0.0000 0.8236 0.0000
Bi ×1 at 0.0000 0.1458 0.0000
O ×2 at 0.2712 0.1662 0.2919
O ×2 at 0.2952 0.8286 0.2993
O ×2 at 0.3115 0.5245 0.3220
O ×2 at 0.8202 0.9885 0.1827
O ×2 at 0.7948 0.6811 0.2002
O ×2 at 0.8244 0.3078 0.2083
Volume 277.1 Å³ per formula unit, formation energy −0.871 eV/atom

### MgHg2Bi4O12
Space group P2 (No. 3), 19 atoms in the conventional cell
Cell: a = 5.150 Å, b = 9.983 Å, c = 5.275 Å, β = 90.15 °
Mg ×1 at 0.5000 0.5013 0.0000
Hg ×1 at 0.0000 0.0000 0.0000
Hg ×1 at 0.5000 0.4800 0.5000
Bi ×1 at 0.0000 0.3256 0.0000
Bi ×1 at 0.0000 0.6750 0.0000
Bi ×1 at 0.5000 0.1493 0.5000
Bi ×1 at 0.5000 0.8151 0.5000
O ×2 at 0.8277 0.8140 0.7641
O ×2 at 0.8430 0.1798 0.7720
O ×2 at 0.8309 0.5076 0.8113
O ×2 at 0.6646 0.9761 0.3059
O ×2 at 0.6674 0.3474 0.2130
O ×2 at 0.6611 0.6612 0.2487
Volume 271.2 Å³ per formula unit, formation energy −0.907 eV/atom

### Na2HgBi
Space group I4/mmm (No. 139), 8 atoms in the conventional cell
Cell: a = 5.682 Å, c = 6.513 Å
Na ×4 at 0.5000 0.0000 0.2500
Hg ×2 at 0.5000 0.5000 0.5000
Bi ×2 at 0.5000 0.5000 0.0000
Volume 105.1 Å³ per formula unit, formation energy −0.349 eV/atom